## Crystal structure (computed, ±0.03 eV per atom)

TiSi2C3N2Cl5
Space group P2_1/c (No. 14), 52 atoms in the conventional cell
Cell: a = 6.536 Å, b = 12.580 Å, c = 15.185 Å, β = 108.58 °
Ti ×4 at 0.6472 0.5968 0.9582
Si ×4 at 0.4075 0.7811 0.8024
Si ×4 at 0.7841 0.7846 0.9972
C ×4 at 0.2616 0.9462 0.7206
C ×4 at 0.2219 0.8950 0.7930
C ×4 at 0.4561 0.8961 0.7350
N ×4 at 0.5844 0.7404 0.9012
N ×4 at 0.8473 0.6588 0.0439
Cl ×4 at 0.6585 0.4048 0.9857
Cl ×4 at 0.8622 0.5533 0.8459
Cl ×4 at 0.2695 0.6518 0.7273
Cl ×4 at 0.6754 0.8832 0.0778
Cl ×4 at 0.0298 0.8564 0.9671
Volume 295.9 Å³ per formula unit, formation energy -4.41 eV per formula unit

---

## Crystal structures (±0.7 kcal/mol per atom)

### SnCNCl3
Space group P1 (No. 1), 12 atoms in the conventional cell
Cell: a = 6.078 Å, b = 7.143 Å, c = 7.980 Å, α = 110.62 °, β = 97.24 °, γ = 92.03 °
Sn ×1 at 0.6086 0.9970 0.4615
Sn ×1 at 0.1317 0.6903 0.9191
C ×1 at 0.0783 0.9833 0.8823
C ×1 at 0.9853 0.4911 0.4471
N ×1 at 0.0519 0.1447 0.8844
N ×1 at 0.0138 0.5615 0.6034
Cl ×1 at 0.4703 0.6684 0.3647
Cl ×1 at 0.9534 0.3905 0.2296
Cl ×1 at 0.9748 0.9899 0.4216
Cl ×1 at 0.5135 0.7072 0.8578
Cl ×1 at 0.4408 0.1368 0.2654
Cl ×1 at 0.5365 0.1784 0.7402
Volume 160.2 Å³ per formula unit, formation energy -52 kcal/mol

### SnCNCl3
Space group P1 (No. 1), 12 atoms in the conventional cell
Cell: a = 4.324 Å, b = 7.706 Å, c = 9.538 Å, α = 89.96 °, β = 89.77 °, γ = 80.51 °
Sn ×1 at 0.9772 0.3918 0.8423
Sn ×1 at 0.4793 0.8909 0.1577
C ×1 at 0.8365 0.9957 0.6902
C ×1 at 0.3369 0.4948 0.3100
N ×1 at 0.9730 0.1107 0.7098
N ×1 at 0.4736 0.6097 0.2895
Cl ×1 at 0.4409 0.2212 0.9881
Cl ×1 at 0.9465 0.7211 0.0113
Cl ×1 at 0.1512 0.3324 0.3366
Cl ×1 at 0.6510 0.8331 0.6647
Cl ×1 at 0.3590 0.4798 0.6626
Cl ×1 at 0.8589 0.9789 0.3371
Volume 156.7 Å³ per formula unit, formation energy -51 kcal/mol

### SnCNCl3
Space group Pc (No. 7), 12 atoms in the conventional cell
Cell: a = 4.100 Å, b = 9.252 Å, c = 7.681 Å, β = 90.09 °
Sn ×2 at 0.3818 0.8695 0.5784
C ×2 at 0.2726 0.7165 0.0075
N ×2 at 0.3079 0.7728 0.8745
Cl ×2 at 0.7720 0.0373 0.7492
Cl ×2 at 0.2208 0.3615 0.6925
Cl ×2 at 0.7756 0.6604 0.5681
Volume 145.7 Å³ per formula unit, formation energy -54 kcal/mol